## Crystal structures (computed, ±1.2 kcal/mol per atom)

### TlW3Br7
Space group Pnnn (No. 48), 88 atoms in the conventional cell
Cell: a = 13.615 Å, b = 13.804 Å, c = 13.884 Å
Tl ×2; neighbours 8 Br at 3.23–3.45 Å
Tl ×2; neighbours 8 Br at 3.21–3.46 Å
Tl ×4; neighbours 6 Br at 3.24–3.30 Å
W ×8; neighbours 5 Br at 2.58–2.63 Å, 4 W at 2.63 Å
W ×8; neighbours 5 Br at 2.61–2.63 Å, 4 W at 2.63 Å
W ×8; neighbours 5 Br at 2.61–2.64 Å, 4 W at 2.63 Å
Br ×8; neighbours 3 W at 2.61–2.64 Å, 1 Tl at 3.46 Å
Br ×8; neighbours 1 W at 2.58 Å, 1 Tl at 3.24 Å
Br ×8; neighbours 1 W at 2.61 Å, 2 Tl at 3.23–3.30 Å
Br ×8; neighbours 3 W at 2.61 Å
Br ×8; neighbours 3 W at 2.62 Å
Br ×8; neighbours 3 W at 2.61–2.63 Å, 1 Tl at 3.45 Å
Br ×8; neighbours 1 W at 2.61 Å, 2 Tl at 3.21–3.30 Å
Volume 326.2 Å³ per formula unit, formation energy -151 kcal/mol

### Li4Ni3Sn5O16
Space group P1 (No. 1), 28 atoms in the conventional cell
Cell: a = 5.922 Å, b = 6.011 Å, c = 9.621 Å, α = 88.97 °, β = 89.70 °, γ = 60.98 °
Li ×1; neighbours 4 O at 1.97–2.01 Å
Li ×1; neighbours 4 O at 1.75–2.18 Å
Li ×1; neighbours 4 O at 1.78–2.00 Å
Li ×1; neighbours 4 O at 1.96–1.99 Å
Ni ×1; neighbours 6 O at 1.99–2.13 Å
Ni ×1; neighbours 6 O at 1.87–2.16 Å
Ni ×1; neighbours 6 O at 1.89–2.08 Å
Sn ×1; neighbours 6 O at 2.01–2.09 Å
Sn ×1; neighbours 6 O at 2.02–2.16 Å
Sn ×1; neighbours 6 O at 2.00–2.10 Å
Sn ×1; neighbours 6 O at 2.00–2.10 Å
Sn ×1; neighbours 6 O at 2.02–2.14 Å
O ×1; neighbours 1 Ni at 1.95 Å, 1 Li at 2.00 Å, 2 Sn at 2.07–2.09 Å
O ×1; neighbours 1 Li at 1.96 Å, 3 Sn at 2.08–2.16 Å
O ×1; neighbours 1 Li at 2.01 Å, 2 Sn at 2.02 Å, 1 Ni at 2.04 Å
O ×1; neighbours 1 Li at 1.78 Å, 1 Ni at 1.99 Å, 2 Sn at 2.00 Å
O ×1; neighbours 1 Li at 1.75 Å, 2 Ni at 1.87–2.08 Å, 1 Sn at 2.00 Å
O ×1; neighbours 1 Li at 1.98 Å, 1 Ni at 1.98 Å, 2 Sn at 2.08 Å
O ×1; neighbours 1 Li at 1.98 Å, 2 Sn at 2.04–2.11 Å, 1 Ni at 2.09 Å
O ×1; neighbours 1 Li at 1.99 Å, 2 Sn at 2.05–2.10 Å, 1 Ni at 2.07 Å
O ×1; neighbours 3 Sn at 2.09 Å, 1 Li at 2.18 Å
O ×1; neighbours 1 Li at 1.86 Å, 2 Ni at 1.94–2.16 Å, 1 Sn at 2.02 Å
O ×1; neighbours 1 Ni at 1.94 Å, 1 Li at 1.97 Å, 2 Sn at 2.08–2.14 Å
O ×1; neighbours 1 Ni at 1.93 Å, 1 Li at 1.98 Å, 2 Sn at 2.10 Å
O ×1; neighbours 2 Ni at 1.88–2.07 Å, 1 Li at 1.96 Å, 1 Sn at 2.02 Å
O ×1; neighbours 1 Li at 1.89 Å, 2 Sn at 2.02–2.05 Å, 1 Ni at 2.13 Å
O ×1; neighbours 2 Ni at 1.89–2.14 Å, 1 Li at 2.01 Å, 1 Sn at 2.08 Å
O ×1; neighbours 1 Li at 1.90 Å, 2 Sn at 2.04–2.06 Å, 1 Ni at 2.09 Å
Volume 299.5 Å³ per formula unit, formation energy -1187 kcal/mol

### Na2MgYPS2O12
Space group Cc (No. 9), 228 atoms in the conventional cell
Cell: a = 15.384 Å, b = 8.983 Å, c = 22.427 Å, β = 90.50 °
Na ×4; neighbours 7 O at 2.31–2.69 Å
Na ×4; neighbours 8 O at 2.37–2.95 Å
Na ×4; neighbours 8 O at 2.36–2.89 Å
Na ×4; neighbours 5 O at 2.29–2.95 Å
Na ×4; neighbours 6 O at 2.32–2.76 Å
Na ×4; neighbours 6 O at 2.36–2.84 Å
Y ×4; neighbours 6 O at 2.12–2.25 Å
Y ×4; neighbours 6 O at 2.11–2.27 Å
Y ×4; neighbours 6 O at 2.08–2.31 Å
Mg ×4; neighbours 6 O at 2.04–2.23 Å
Mg ×4; neighbours 6 O at 2.03–2.22 Å
Mg ×4; neighbours 6 O at 2.05–2.27 Å
P ×4; neighbours 4 O at 1.52–1.56 Å
P ×4; neighbours 4 O at 1.52–1.56 Å
P ×4; neighbours 4 O at 1.51–1.55 Å
S ×4; neighbours 4 O at 1.45–1.47 Å
S ×4; neighbours 4 O at 1.45–1.49 Å
S ×4; neighbours 4 O at 1.45–1.48 Å
S ×4; neighbours 4 O at 1.46 Å
S ×4; neighbours 4 O at 1.46–1.48 Å
S ×4; neighbours 4 O at 1.45–1.49 Å
O ×4; neighbours 1 P at 1.53 Å, 1 Mg at 2.14 Å, 1 Na at 2.37 Å
O ×4; neighbours 1 S at 1.45 Å, 1 Mg at 2.09 Å
O ×4; neighbours 1 S at 1.45 Å, 1 Mg at 2.06 Å
O ×4; neighbours 1 P at 1.55 Å, 1 Y at 2.12 Å, 2 Na at 2.69–2.94 Å
O ×4; neighbours 1 S at 1.46 Å, 1 Y at 2.20 Å
O ×4; neighbours 1 S at 1.47 Å, 1 Y at 2.20 Å
O ×4; neighbours 1 S at 1.46 Å, 1 Mg at 2.09 Å
O ×4; neighbours 1 S at 1.47 Å, 1 Mg at 2.22 Å, 1 Na at 2.70 Å
O ×4; neighbours 1 P at 1.52 Å, 1 Mg at 2.04 Å, 1 Na at 2.31 Å
O ×4; neighbours 1 S at 1.47 Å, 1 Y at 2.17 Å, 1 Na at 2.95 Å
O ×4; neighbours 1 P at 1.52 Å, 1 Y at 2.11 Å
O ×4; neighbours 1 S at 1.48 Å, 1 Y at 2.26 Å, 1 Na at 2.48 Å
O ×4; neighbours 1 S at 1.46 Å, 1 Mg at 2.27 Å, 1 Na at 2.89 Å
O ×4; neighbours 1 S at 1.45 Å, 1 Mg at 2.06 Å
O ×4; neighbours 1 P at 1.54 Å, 1 Mg at 2.07 Å, 1 Na at 2.37 Å
O ×4; neighbours 1 S at 1.48 Å, 1 Y at 2.27 Å, 1 Na at 2.58 Å
O ×4; neighbours 1 P at 1.54 Å, 1 Y at 2.08 Å, 1 Na at 2.63 Å
O ×4; neighbours 1 S at 1.46 Å, 1 Y at 2.20 Å
O ×4; neighbours 1 S at 1.47 Å, 1 Mg at 2.23 Å, 2 Na at 2.36 Å
O ×4; neighbours 1 P at 1.51 Å, 1 Mg at 2.04 Å, 1 Na at 2.29 Å
O ×4; neighbours 1 S at 1.47 Å, 1 Mg at 2.17 Å, 2 Na at 2.54–2.57 Å
O ×4; neighbours 1 S at 1.48 Å, 1 Y at 2.25 Å, 1 Na at 2.53 Å
O ×4; neighbours 1 S at 1.46 Å, 1 Y at 2.23 Å, 1 Na at 2.95 Å
O ×4; neighbours 1 P at 1.56 Å, 1 Y at 2.19 Å, 2 Na at 2.37–2.41 Å
O ×4; neighbours 1 P at 1.52 Å, 1 Mg at 2.03 Å, 1 Na at 2.37 Å
O ×4; neighbours 1 S at 1.47 Å, 1 Mg at 2.21 Å, 2 Na at 2.32–2.57 Å
O ×4; neighbours 1 S at 1.47 Å, 1 Mg at 2.20 Å, 2 Na at 2.39–2.46 Å
O ×4; neighbours 1 S at 1.47 Å, 1 Y at 2.21 Å, 1 Na at 2.76 Å
O ×4; neighbours 1 S at 1.49 Å, 1 Y at 2.27 Å, 2 Na at 2.47–2.68 Å
O ×4; neighbours 1 P at 1.55 Å, 1 Y at 2.23 Å, 2 Na at 2.47–2.51 Å
O ×4; neighbours 1 S at 1.45 Å, 1 Mg at 2.16 Å, 1 Na at 2.36 Å
O ×4; neighbours 1 P at 1.53 Å, 1 Mg at 2.05 Å, 2 Na at 2.37–2.42 Å
O ×4; neighbours 1 S at 1.47 Å, 1 Mg at 2.22 Å, 2 Na at 2.42–2.49 Å
O ×4; neighbours 1 P at 1.56 Å, 1 Y at 2.18 Å, 2 Na at 2.41–2.84 Å
O ×4; neighbours 1 S at 1.47 Å, 1 Y at 2.21 Å, 1 Na at 2.66 Å
O ×4; neighbours 1 S at 1.49 Å, 1 Y at 2.31 Å, 2 Na at 2.43–2.57 Å
Volume 258.3 Å³ per formula unit, formation energy -1095 kcal/mol

### MgFe4O4F4
Space group P1 (No. 1), 13 atoms in the conventional cell
Cell: a = 2.984 Å, b = 6.598 Å, c = 7.537 Å, α = 91.02 °, β = 90.51 °, γ = 91.16 °
Mg ×1; neighbours 1 F at 1.95 Å, 5 O at 1.98–2.14 Å
Fe ×1; neighbours 3 F at 2.00–2.11 Å, 2 O at 2.01–2.18 Å
Fe ×1; neighbours 3 O at 1.90–2.11 Å, 2 F at 2.07–2.10 Å
Fe ×1; neighbours 3 O at 1.88–2.07 Å, 3 F at 2.01–2.16 Å
Fe ×1; neighbours 3 O at 1.87–1.98 Å, 3 F at 2.06–2.12 Å
O ×1; neighbours 3 Fe at 2.07–2.11 Å, 2 Mg at 2.09 Å
O ×1; neighbours 2 Fe at 1.88 Å, 1 Mg at 1.98 Å
O ×1; neighbours 3 Fe at 1.87–1.90 Å
O ×1; neighbours 3 Fe at 1.98–2.18 Å, 2 Mg at 2.12 Å
F ×1; neighbours 3 Fe at 2.00–2.09 Å
F ×1; neighbours 3 Fe at 2.11–2.16 Å
F ×1; neighbours 1 Mg at 1.95 Å, 2 Fe at 2.11 Å
F ×1; neighbours 3 Fe at 2.01–2.10 Å
Volume 148.3 Å³ per formula unit, formation energy -647 kcal/mol

### AsSI2F6
Space group C2/c (No. 15), 80 atoms in the conventional cell
Cell: a = 9.557 Å, b = 12.525 Å, c = 13.342 Å, β = 95.35 °
As ×4; neighbours 6 F at 1.72 Å
As ×4; neighbours 6 F at 1.72 Å
S ×8; neighbours 1 S at 1.85 Å, 1 I at 2.81 Å
I ×8; neighbours 1 I at 2.61 Å
I ×8; neighbours 1 I at 2.61 Å, 1 S at 2.81 Å
F ×8; neighbours 1 As at 1.72 Å
F ×8; neighbours 1 As at 1.73 Å
F ×8; neighbours 1 As at 1.72 Å
F ×8; neighbours 1 As at 1.73 Å
F ×8; neighbours 1 As at 1.73 Å
F ×8; neighbours 1 As at 1.72 Å
Volume 198.8 Å³ per formula unit, formation energy -368 kcal/mol

### Na9Ca5Nb7P18O72
Space group P1 (No. 1), 111 atoms in the conventional cell
Cell: a = 8.703 Å, b = 8.720 Å, c = 22.943 Å, α = 90.02 °, β = 90.31 °, γ = 119.37 °
Na: neighbours 5 to 8 O at 2.19–3.05 Å
Ca: neighbours 6 O at 2.17–2.47 Å
Nb: neighbours 6 O at 1.89–2.10 Å
P: neighbours 4 O at 1.46–1.64 Å
O: neighbours 1 P at 1.46–1.64 Å, 0 to 1 Ca at 2.17–2.47 Å, 0 to 2 Na at 2.19–3.05 Å, 0 to 1 Nb at 1.89–2.10 Å
Volume 1517.3 Å³ per formula unit, formation energy -6927 kcal/mol

### CePt
Space group Cmcm (No. 63), 8 atoms in the conventional cell
Cell: a = 3.891 Å, b = 10.979 Å, c = 4.434 Å
Ce ×4; neighbours 7 Pt at 3.00–3.16 Å, 10 Ce at 3.74–4.43 Å
Pt ×4; neighbours 2 Pt at 2.96 Å, 7 Ce at 3.00–3.16 Å
Volume 47.4 Å³ per formula unit, formation energy -52 kcal/mol

### Li3MnCPO7
Space group P1 (No. 1), 52 atoms in the conventional cell
Cell: a = 4.854 Å, b = 8.637 Å, c = 13.208 Å, α = 102.10 °, β = 90.34 °, γ = 90.13 °
Li ×1; neighbours 5 O at 1.90–2.23 Å
Li ×1; neighbours 5 O at 1.94–2.43 Å
Li ×1; neighbours 4 O at 1.95–2.07 Å
Li ×1; neighbours 4 O at 1.93–2.01 Å
Li ×1; neighbours 4 O at 1.90–2.00 Å
Li ×1; neighbours 5 O at 1.97–2.18 Å
Li ×1; neighbours 4 O at 1.95–2.07 Å
Li ×1; neighbours 4 O at 1.88–2.03 Å
Li ×1; neighbours 4 O at 1.95–2.15 Å
Li ×1; neighbours 4 O at 1.92–2.00 Å
Li ×1; neighbours 5 O at 1.90–2.23 Å
Li ×1; neighbours 4 O at 1.93–2.00 Å
Mn ×1; neighbours 6 O at 2.11–2.30 Å
Mn ×1; neighbours 5 O at 2.07–2.20 Å
Mn ×1; neighbours 5 O at 2.04–2.18 Å
Mn ×1; neighbours 5 O at 2.08–2.17 Å
P ×1; neighbours 4 O at 1.51–1.56 Å
P ×1; neighbours 4 O at 1.53–1.55 Å
P ×1; neighbours 4 O at 1.52–1.54 Å
P ×1; neighbours 4 O at 1.53–1.55 Å
C ×1; neighbours 3 O at 1.27–1.30 Å
C ×1; neighbours 3 O at 1.28 Å
C ×1; neighbours 3 O at 1.27–1.29 Å
C ×1; neighbours 3 O at 1.26–1.30 Å
O ×1; neighbours 1 C at 1.28 Å, 1 Li at 1.93 Å, 1 Mn at 2.11 Å
O ×1; neighbours 1 C at 1.27 Å, 2 Li at 1.90–1.95 Å
O ×1; neighbours 1 C at 1.30 Å, 2 Li at 1.95–2.01 Å, 1 Mn at 2.28 Å
O ×1; neighbours 1 C at 1.29 Å, 3 Li at 1.90–1.98 Å
O ×1; neighbours 1 C at 1.30 Å, 2 Li at 1.99–2.23 Å, 1 Mn at 2.12 Å
O ×1; neighbours 1 C at 1.29 Å, 2 Li at 2.18–2.22 Å, 1 Mn at 2.30 Å
O ×1; neighbours 1 P at 1.53 Å, 1 Li at 1.96 Å, 1 Mn at 2.07 Å
O ×1; neighbours 1 P at 1.51 Å, 1 Li at 2.04 Å, 1 Mn at 2.15 Å
O ×1; neighbours 1 P at 1.54 Å, 2 Li at 2.01–2.10 Å, 1 Mn at 2.20 Å
O ×1; neighbours 1 P at 1.53 Å, 3 Li at 1.96–2.08 Å
O ×1; neighbours 1 P at 1.54 Å, 1 Li at 1.93 Å, 1 Mn at 2.15 Å
O ×1; neighbours 1 P at 1.55 Å, 2 Li at 1.91–2.14 Å, 1 Mn at 2.20 Å
O ×1; neighbours 1 P at 1.55 Å, 2 Li at 2.00–2.07 Å, 1 Mn at 2.10 Å
O ×1; neighbours 1 P at 1.56 Å, 1 Li at 1.98 Å, 2 Mn at 2.14–2.24 Å
O ×1; neighbours 1 P at 1.54 Å, 2 Li at 1.94–2.15 Å, 1 Mn at 2.12 Å
O ×1; neighbours 1 P at 1.53 Å, 3 Li at 1.92–2.07 Å
O ×1; neighbours 1 P at 1.54 Å, 1 Li at 1.91 Å, 1 Mn at 2.18 Å
O ×1; neighbours 1 P at 1.55 Å, 1 Li at 1.92 Å, 1 Mn at 2.17 Å
O ×1; neighbours 1 P at 1.52 Å, 1 Li at 1.98 Å, 1 Mn at 2.08 Å
O ×1; neighbours 1 P at 1.54 Å, 2 Li at 2.03–2.12 Å, 1 Mn at 2.13 Å
O ×1; neighbours 1 P at 1.55 Å, 2 Li at 2.00 Å, 1 Mn at 2.17 Å
O ×1; neighbours 1 P at 1.53 Å, 1 Li at 1.95 Å, 1 Mn at 2.04 Å
O ×1; neighbours 1 C at 1.29 Å, 2 Li at 2.04–2.23 Å, 1 Mn at 2.13 Å
O ×1; neighbours 1 C at 1.29 Å, 2 Li at 1.94–2.43 Å, 1 Mn at 2.12 Å
O ×1; neighbours 1 C at 1.29 Å, 3 Li at 1.88–2.00 Å
O ×1; neighbours 1 C at 1.28 Å, 3 Li at 1.96–2.05 Å
O ×1; neighbours 1 C at 1.26 Å, 2 Li at 1.90–2.00 Å
O ×1; neighbours 1 C at 1.27 Å, 2 Li at 1.94 Å
Volume 135.4 Å³ per formula unit, formation energy -703 kcal/mol